## Mixtures of solids and their lowest-energy products at 0 K (calculated)

Ag2Te + Gd2Te3: no products of lower energy found

ZnTe + Ag: no products of lower energy found

SiCl4 + 2 Zn ⟶ Si + 2 ZnCl2
Formation energies (kcal/mol): SiCl4 -170.7; Zn 0.0; Si 0.0; ZnCl2 -100.4.
ΔE = 1×(0.0) + 2×(-100.4) − 1×(-170.7) − 2×(0.0) ≈ -30 ± 3 kcal/mol

PBr5 + BaBr2: no products of lower energy found

Pr2S3 + PbS: no products of lower energy found

BeI2 + TlI3: no products of lower energy found

MgBr2 + GdBr3: no products of lower energy found

Tb2Se3 + MnSe: no products of lower energy found

EuF2 + ScF3: no products of lower energy found

LiI + TlI3: no products of lower energy found